Polymorphs of Mg6CrFeO8 (computed, from a machine-learned potential, ±10 kJ/mol)

A) P4/mmm, 150.7 Å³ per formula unit, relative energy 0.0 kJ/mol
   Mg: 6 O at 2.05–2.12 Å
   Cr: 6 O at 2.10–2.12 Å
   Fe: 6 O at 2.12–2.15 Å
   O: 2 to 6 Mg at 2.05–2.12 Å, 0 to 2 Fe at 2.12–2.15 Å, 0 to 2 Cr at 2.10–2.12 Å

B) P4/mmm, 151.0 Å³ per formula unit, relative energy 5.9 kJ/mol
   Mg: 6 O at 2.10–2.12 Å
   Cr: 6 O at 2.06–2.12 Å
   Fe: 6 O at 2.12–2.14 Å
   O: 0 to 2 Cr at 2.06–2.12 Å, 4 to 6 Mg at 2.10–2.12 Å, 0 to 2 Fe at 2.12–2.14 Å

---

Polymorphs of Mg6CrGa (±1.2 kcal/mol)

a) Amm2, 162.2 Å³ per formula unit, relative energy 0.0 kcal/mol; a = 4.903 Å, b = 6.192 Å, c = 10.683 Å
   Mg (0.000, 0.254, 0.085): 2 Cr at 3.02–3.15 Å, 2 Ga at 3.04 Å, 8 Mg at 3.04–3.14 Å
   Mg (0.000, 0.500, 0.834): 10 Mg at 3.03–3.09 Å, 2 Cr at 3.10 Å
   Mg (0.500, 0.244, 0.913): 2 Ga at 2.97–3.20 Å, 2 Cr at 3.01 Å, 8 Mg at 3.02–3.17 Å
   Mg (0.500, 0.500, 0.667): 10 Mg at 3.03–3.11 Å, 2 Ga at 3.10 Å
   Cr (0.000, 0.500, 0.329): 2 Ga at 2.96 Å, 10 Mg at 3.01–3.15 Å
   Ga (0.500, 0.500, 0.173): 2 Cr at 2.96 Å, 10 Mg at 2.97–3.20 Å
b) Amm2, 162.6 Å³ per formula unit, relative energy 1.1 kcal/mol; a = 4.945 Å, b = 6.132 Å, c = 10.722 Å
   Mg (0.000, 0.248, 0.417): 8 Mg at 3.05–3.09 Å, 2 Cr at 3.08–3.10 Å, 2 Ga at 3.09 Å
   Mg (0.500, 0.753, 0.085): 8 Mg at 3.02–3.16 Å, 2 Cr at 3.03 Å, 2 Ga at 3.05 Å
   Mg (0.500, 0.000, 0.329): 2 Cr at 3.02 Å, 10 Mg at 3.02–3.16 Å
   Mg (0.500, 0.500, 0.331): 2 Ga at 3.03 Å, 10 Mg at 3.05–3.12 Å
   Cr (0.000, 0.000, 0.167): 10 Mg at 3.02–3.10 Å, 2 Ga at 3.07 Å
   Ga (0.000, 0.500, 0.167): 10 Mg at 3.03–3.09 Å, 2 Cr at 3.07 Å

---

Polymorphs of Mg6CrMn

1) Amm2, 164.5 Å³ per formula unit, relative energy 0.9 kcal/mol
   Mg: 8 Mg at 3.07–3.09 Å, 2 Mn at 3.09–3.11 Å, 2 Cr at 3.09–3.11 Å
   Mg: 8 Mg at 3.02–3.18 Å, 2 Cr at 3.04 Å, 2 Mn at 3.05 Å
   Mg: 2 Mn at 3.03 Å, 10 Mg at 3.03–3.17 Å
   Mg: 10 Mg at 3.02–3.18 Å, 2 Cr at 3.02 Å
   Mn: 10 Mg at 3.03–3.11 Å, 2 Cr at 3.09 Å
   Cr: 10 Mg at 3.02–3.11 Å, 2 Mn at 3.09 Å
2) Amm2, 164.0 Å³ per formula unit, relative energy 0.0 kcal/mol
   Mg: 2 Mn at 2.98–3.23 Å, 8 Mg at 3.01–3.16 Å, 2 Cr at 3.06 Å
   Mg: 10 Mg at 3.04–3.12 Å, 2 Mn at 3.08 Å
   Mg: 2 Cr at 3.00–3.22 Å, 8 Mg at 3.01–3.15 Å, 2 Mn at 3.07 Å
   Mg: 10 Mg at 3.04–3.12 Å, 2 Cr at 3.08 Å
   Mn: 2 Cr at 2.92 Å, 10 Mg at 2.98–3.23 Å
   Cr: 2 Mn at 2.92 Å, 10 Mg at 3.00–3.22 Å